## Crystal structures (calculated, machine-learned potential, ±1.2 kcal/mol per atom)

IrPdB
Space group Fdd2 (No. 43), 48 atoms in the conventional cell
Cell: a = 8.726 Å, b = 10.085 Å, c = 6.628 Å
B ×16 at 0.1911 0.5171 0.2282; neighbours 4 Ir at 2.10–2.15 Å, 3 Pd at 2.22–2.43 Å
Ir ×16 at 0.0158 0.3673 0.2499; neighbours 4 B at 2.10–2.15 Å, 3 Ir at 2.69–2.74 Å, 5 Pd at 2.74–3.00 Å
Pd ×16 at 0.3369 0.3649 0.4106; neighbours 3 B at 2.22–2.43 Å, 5 Ir at 2.74–3.00 Å, 5 Pd at 2.75–3.09 Å
Volume 36.5 Å³ per formula unit, formation energy -16 kcal/mol

LiCrF4
Space group C2/c (No. 15), 96 atoms in the conventional cell
Cell: a = 15.615 Å, b = 10.107 Å, c = 7.244 Å, β = 102.10 °
Li ×8 at 0.3076 0.2139 0.8922; neighbours 5 F at 1.80–2.08 Å
Li ×8 at 0.3688 0.9748 0.1749; neighbours 4 F at 1.83–2.15 Å
Cr ×8 at 0.1737 0.9983 0.0858; neighbours 6 F at 1.85–1.92 Å
Cr ×8 at 0.5025 0.2440 0.9990; neighbours 6 F at 1.83–1.96 Å
F ×8 at 0.1732 0.0595 0.3352; neighbours 2 Cr at 1.91 Å
F ×8 at 0.4230 0.3886 0.4011; neighbours 2 Cr at 1.89–1.91 Å
F ×8 at 0.2586 0.1258 0.6799; neighbours 2 Li at 1.80–2.01 Å, 1 Cr at 1.85 Å
F ×8 at 0.2678 0.1194 0.0831; neighbours 3 Li at 1.89–2.15 Å, 1 Cr at 1.92 Å
F ×8 at 0.3994 0.3524 0.0060; neighbours 2 Cr at 1.92–1.96 Å, 1 Li at 2.05 Å
F ×8 at 0.4045 0.1341 0.5041; neighbours 1 Li at 1.83 Å, 1 Cr at 1.83 Å
F ×4 at 0.5000 0.3076 0.7500; neighbours 2 Cr at 1.91 Å
F ×4 at 0.5000 0.1820 0.2500; neighbours 2 Cr at 1.93 Å
F ×8 at 0.4165 0.1172 0.9031; neighbours 1 Cr at 1.88 Å, 2 Li at 1.91–1.95 Å
Volume 69.9 Å³ per formula unit, formation energy -419 kcal/mol

NbO2F
Space group P2_12_12_1 (No. 19), 16 atoms in the conventional cell
Cell: a = 4.690 Å, b = 4.908 Å, c = 8.756 Å
Nb ×4 at 0.7119 0.7673 0.6516; neighbours 4 O at 1.82–2.00 Å, 2 F at 2.10–2.14 Å
O ×4 at 0.4939 0.0685 0.6818; neighbours 2 Nb at 1.82–2.00 Å
O ×4 at 0.5033 0.6114 0.4979; neighbours 2 Nb at 1.83–1.98 Å
F ×4 at 0.5019 0.5536 0.1891; neighbours 2 Nb at 2.10–2.14 Å
Volume 50.4 Å³ per formula unit, formation energy -273 kcal/mol

NaAl6Fe3B3Si6O31
Space group Cm (No. 8), 100 atoms in the conventional cell
Cell: a = 10.272 Å, b = 15.827 Å, c = 7.160 Å, β = 117.82 °
Na ×2 at 0.5024 0.5000 0.2223; neighbours 9 O at 2.48–2.80 Å
Al ×4 at 0.6137 0.1687 0.3491; neighbours 6 O at 1.87–1.98 Å
Al ×4 at 0.4402 0.2227 0.5658; neighbours 6 O at 1.87–1.99 Å
Al ×4 at 0.4449 0.1121 0.9051; neighbours 6 O at 1.87–1.96 Å
Fe ×4 at 0.9024 0.0992 0.5577; neighbours 6 O at 1.92–2.11 Å
Fe ×2 at 0.6925 0.5000 0.7622; neighbours 6 O at 1.82–2.03 Å
Si ×4 at 0.7128 0.0958 0.8113; neighbours 4 O at 1.60–1.62 Å
Si ×4 at 0.4995 0.3087 0.0024; neighbours 4 O at 1.60–1.62 Å
Si ×4 at 0.2876 0.0953 0.1959; neighbours 4 O at 1.60–1.62 Å
B ×2 at 0.1660 0.5000 0.2286; neighbours 3 O at 1.36–1.38 Å
B ×4 at 0.6669 0.3334 0.5626; neighbours 3 O at 1.36–1.38 Å
O ×2 at 0.0173 0.0000 0.7681; neighbours 3 Fe at 1.82–2.11 Å
O ×2 at 0.8164 0.0000 0.3587; neighbours 1 B at 1.38 Å, 2 Fe at 2.03 Å, 1 Na at 2.52 Å
O ×4 at 0.5935 0.4089 0.5408; neighbours 1 B at 1.38 Å, 2 Fe at 2.03 Å, 1 Na at 2.48 Å
O ×4 at 0.8029 0.1969 0.3947; neighbours 2 Al at 1.87 Å, 1 Fe at 1.92 Å
O ×2 at 0.3777 0.0000 0.7805; neighbours 1 Fe at 1.84 Å, 2 Al at 1.96 Å
O ×2 at 0.2140 0.5000 0.8923; neighbours 2 Si at 1.62 Å, 1 Na at 2.80 Å
O ×4 at 0.6426 0.3578 0.1788; neighbours 2 Si at 1.62 Å, 1 Na at 2.77 Å
O ×4 at 0.8647 0.1352 0.9941; neighbours 2 Si at 1.62 Å, 1 Na at 2.66 Å
O ×2 at 0.7721 0.5000 0.2664; neighbours 2 Si at 1.62 Å, 1 Na at 2.64 Å
O ×4 at 0.7174 0.0974 0.5898; neighbours 1 Si at 1.61 Å, 1 Al at 1.91 Å, 1 Fe at 2.02 Å
O ×4 at 0.4966 0.3092 0.7759; neighbours 1 Si at 1.61 Å, 1 Al at 1.91 Å, 1 Fe at 2.02 Å
O ×4 at 0.2880 0.0924 0.9705; neighbours 1 Si at 1.62 Å, 1 Al at 1.90 Å, 1 Fe at 1.99 Å
O ×4 at 0.5698 0.1432 0.7924; neighbours 1 Si at 1.60 Å, 2 Al at 1.87–1.99 Å
O ×4 at 0.4971 0.2137 0.0777; neighbours 1 Si at 1.60 Å, 2 Al at 1.88–1.95 Å
O ×4 at 0.4316 0.1423 0.3665; neighbours 1 Si at 1.60 Å, 2 Al at 1.88–1.98 Å
O ×4 at 0.5911 0.0746 0.1674; neighbours 1 B at 1.36 Å, 2 Al at 1.87–1.92 Å
O ×4 at 0.5909 0.2594 0.5016; neighbours 1 B at 1.36 Å, 2 Al at 1.88–1.90 Å
O ×4 at 0.3164 0.1673 0.6533; neighbours 1 B at 1.36 Å, 2 Al at 1.88 Å
Volume 514.8 Å³ per formula unit, formation energy -3372 kcal/mol

Ca2HoMn4BiO12
Space group Pm (No. 6), 20 atoms in the conventional cell
Cell: a = 5.290 Å, b = 7.524 Å, c = 5.420 Å, β = 90.07 °
Ca ×1 at 0.9893 0.5000 0.9552; neighbours 10 O at 2.33–3.11 Å
Ca ×1 at 0.4900 0.0000 0.5491; neighbours 10 O at 2.32–3.14 Å
Ho ×1 at 0.0121 0.0000 0.0572; neighbours 10 O at 2.26–3.20 Å
Mn ×2 at 0.5002 0.2477 0.9989; neighbours 6 O at 1.93–1.95 Å
Mn ×2 at 0.0004 0.7531 0.5027; neighbours 6 O at 1.91–1.96 Å
Bi ×1 at 0.5081 0.5000 0.4549; neighbours 8 O at 2.29–2.68 Å
O ×1 at 0.0812 0.5000 0.5214; neighbours 2 Mn at 1.95 Å, 1 Bi at 2.29 Å, 2 Ca at 2.40–3.11 Å
O ×1 at 0.4249 0.5000 0.0177; neighbours 2 Mn at 1.94 Å, 2 Ca at 2.33–3.00 Å, 1 Bi at 2.41 Å
O ×1 at 0.9216 0.0000 0.4742; neighbours 2 Mn at 1.91 Å, 2 Ho at 2.31–3.20 Å, 2 Ca at 2.32–3.03 Å
O ×1 at 0.5922 0.0000 0.9790; neighbours 2 Mn at 1.93 Å, 2 Ho at 2.26–3.10 Å, 2 Ca at 2.39–3.14 Å
O ×2 at 0.7030 0.2895 0.7060; neighbours 2 Mn at 1.94 Å, 1 Bi at 2.33 Å, 2 Ca at 2.57–2.60 Å
O ×2 at 0.2015 0.7978 0.7980; neighbours 2 Mn at 1.95 Å, 1 Ho at 2.30 Å, 2 Ca at 2.54–2.65 Å
O ×2 at 0.2881 0.7975 0.2857; neighbours 2 Mn at 1.95 Å, 1 Ca at 2.34 Å, 1 Ho at 2.45 Å, 1 Bi at 2.68 Å
O ×2 at 0.7971 0.2839 0.2043; neighbours 2 Mn at 1.94–1.96 Å, 1 Ca at 2.35 Å, 1 Ho at 2.55 Å, 1 Bi at 2.61 Å
Volume 215.7 Å³ per formula unit, formation energy -1127 kcal/mol

LiFe5TiO8
Space group Cm (No. 8), 30 atoms in the conventional cell
Cell: a = 10.532 Å, b = 6.089 Å, c = 6.157 Å, β = 124.91 °
Li ×2 at 0.3794 0.0000 0.6375; neighbours 4 O at 1.78–1.80 Å
Ti ×2 at 0.5203 0.0000 0.0624; neighbours 6 O at 1.88–2.22 Å, 3 Fe at 2.67 Å
Fe ×2 at 0.6287 0.5000 0.8861; neighbours 4 O at 1.95–1.99 Å
Fe ×2 at 0.3629 0.5000 0.0902; neighbours 4 O at 1.94–1.99 Å
Fe ×4 at 0.7378 0.2303 0.4825; neighbours 6 O at 1.98–2.30 Å, 1 Ti at 2.67 Å
Fe ×2 at 0.5072 0.0000 0.4822; neighbours 6 O at 1.97–2.30 Å, 1 Ti at 2.67 Å
O ×2 at 0.2601 0.0000 0.2804; neighbours 1 Li at 1.80 Å, 4 Fe at 1.99–2.15 Å
O ×4 at 0.0014 0.7351 0.7691; neighbours 1 Li at 1.78 Å, 3 Fe at 1.95–2.30 Å, 1 Ti at 2.22 Å
O ×2 at 0.7665 0.5000 0.7692; neighbours 1 Li at 1.78 Å, 3 Fe at 1.96–2.30 Å, 1 Ti at 2.21 Å
O ×2 at 0.7358 0.0000 0.7065; neighbours 4 Fe at 1.94–1.98 Å
O ×4 at 0.9995 0.2636 0.2356; neighbours 1 Ti at 1.88 Å, 3 Fe at 1.99–2.06 Å
O ×2 at 0.2363 0.5000 0.2361; neighbours 1 Ti at 1.88 Å, 3 Fe at 1.99–2.06 Å
Volume 161.9 Å³ per formula unit, formation energy -576 kcal/mol

Mg6YMn
Space group Amm2 (No. 38), 16 atoms in the conventional cell
Cell: a = 5.094 Å, b = 6.391 Å, c = 11.445 Å
Y ×2 at 0.5000 0.5000 0.1742; neighbours 10 Mg at 3.17–3.30 Å, 2 Mn at 3.20 Å
Mg ×4 at 0.5000 0.2515 0.4229; neighbours 2 Mn at 3.12–3.44 Å, 8 Mg at 3.13–3.24 Å, 2 Y at 3.26–3.30 Å
Mg ×4 at 0.0000 0.7549 0.0822; neighbours 2 Mn at 3.11 Å, 8 Mg at 3.13–3.42 Å, 2 Y at 3.20 Å
Mg ×2 at 0.0000 0.0000 0.3192; neighbours 10 Mg at 3.13–3.42 Å, 2 Mn at 3.15 Å
Mg ×2 at 0.0000 0.5000 0.3391; neighbours 10 Mg at 3.15–3.36 Å, 2 Y at 3.17 Å
Mn ×2 at 0.5000 0.0000 0.1574; neighbours 10 Mg at 3.11–3.44 Å, 2 Y at 3.20 Å
Volume 186.3 Å³ per formula unit, formation energy 10 kcal/mol

GaAuO2
Space group P6_3/mmc (No. 194), 8 atoms in the conventional cell
Cell: a = 2.985 Å, c = 12.222 Å
Ga ×2 at 0.0000 0.0000 0.0000; neighbours 6 O at 1.99 Å
Au ×2 at 0.6667 0.3333 0.7500; neighbours 2 O at 2.07 Å
O ×4 at 0.3333 0.6667 0.4191; neighbours 3 Ga at 1.99 Å, 1 Au at 2.07 Å
Volume 47.2 Å³ per formula unit, formation energy -130 kcal/mol
Same arrangement of atoms: CuGaO2, AgGaO2, AgCoO2, CrAuO2

---

## Polymorphs of Mg2IrPd (±3 kJ/mol)

a) Fm-3m, 59.5 Å³ per formula unit, relative energy 0.0 kJ/mol; a = 6.197 Å
   Mg (0.250, 0.250, 0.750): 4 Pd at 2.68 Å, 4 Ir at 2.68 Å, 6 Mg at 3.10 Å
   Ir (0.000, 0.500, 0.500): 8 Mg at 2.68 Å, 6 Pd at 3.10 Å
   Pd (0.000, 0.000, 0.500): 8 Mg at 2.68 Å, 6 Ir at 3.10 Å
b) Cm, 61.8 Å³ per formula unit, relative energy 37.3 kJ/mol; a = 9.745 Å, b = 2.913 Å, c = 4.572 Å, β = 107.9 °
   Mg (0.486, 0.000, 0.932): 4 Ir at 2.68–2.76 Å, 3 Pd at 2.70 Å, 6 Mg at 2.91–3.18 Å
   Mg (0.765, 0.500, 0.319): 4 Pd at 2.68–2.76 Å, 3 Ir at 2.70 Å, 6 Mg at 2.91–3.18 Å
   Ir (0.509, 0.500, 0.437): 7 Mg at 2.68–2.76 Å, 3 Pd at 2.79–3.23 Å, 2 Ir at 2.91 Å
   Pd (0.740, 0.000, 0.812): 7 Mg at 2.68–2.76 Å, 3 Ir at 2.79–3.23 Å, 2 Pd at 2.91 Å

---

## Polymorphs of Ba14Pd3Ir8O33 (±7 meV/atom)

a) P321, 875.1 Å³ per formula unit, energy above the lowest 60 meV/atom
   Ba: 8 to 11 O at 2.59–3.38 Å
   Ir: 6 O at 1.94–2.09 Å, 1 to 2 Ir at 2.48–2.59 Å
   Pd: 6 O at 2.29–2.33 Å
   O: 1 to 2 Ir at 1.94–2.09 Å, 0 to 1 Pd at 2.29–2.33 Å, 4 Ba at 2.59–3.38 Å

b) P1, 881.4 Å³ per formula unit, energy above the lowest 0 meV/atom
   Ba: 8 to 11 O at 2.54–3.61 Å
   Ir: 6 O at 1.89–2.14 Å, 1 to 2 Ir at 2.48–2.61 Å
   Pd: 4 O at 2.03–2.07 Å
   O: 1 to 2 Ir at 1.89–2.14 Å, 0 to 1 Pd at 2.03–2.07 Å, 4 Ba at 2.54–3.61 Å

---

## Polymorphs of PrIr2B2 (±3 kJ/mol)

A) Fddd, 74.1 Å³ per formula unit, relative energy 0.0 kJ/mol; a = 6.020 Å, b = 9.342 Å, c = 10.540 Å; origin choice 2
   Pr (0.875, 0.875, 0.375): 10 B at 2.99–3.45 Å, 10 Ir at 3.05–3.90 Å, 4 Pr at 3.83 Å
   B (0.375, 0.555, 0.875): 4 Ir at 2.07–2.17 Å, 5 Pr at 2.99–3.45 Å
   Ir (0.375, 0.875, 0.245): 4 B at 2.07–2.17 Å, 3 Ir at 2.73–2.78 Å, 5 Pr at 3.05–3.90 Å
B) I4_1/amd, 73.1 Å³ per formula unit, relative energy 185.7 kJ/mol; a = 6.478 Å, c = 13.930 Å; origin choice 2
   Pr (0.000, 0.500, 0.500): 4 B at 2.85 Å, 8 Ir at 3.04–3.50 Å, 6 Pr at 3.24–4.17 Å
   B (0.640, 0.750, 0.482): 1 B at 1.81 Å, 5 Ir at 2.16–2.33 Å, 2 Pr at 2.85 Å
   Ir (0.500, 0.038, 0.406): 5 B at 2.16–2.33 Å, 4 Ir at 2.65–2.78 Å, 4 Pr at 3.04–3.50 Å

---

## Polymorphs of Rb3Ir (±7 meV/atom)

A) P6_3/mmc, 156.8 Å³ per formula unit, energy above the lowest 10 meV/atom; a = 8.056 Å, c = 5.580 Å
   Rb (0.188, 0.376, 0.250): 4 Ir at 3.45–4.04 Å, 12 Rb at 3.51–5.19 Å
   Ir (0.333, 0.667, 0.750): 12 Rb at 3.45–4.04 Å

B) Fm-3m, 132.9 Å³ per formula unit, energy above the lowest 0 meV/atom; a = 8.100 Å
   Rb (0.250, 0.750, 0.750): 10 Rb at 3.51–4.05 Å, 4 Ir at 3.51 Å
   Rb (0.500, 0.000, 0.500): 8 Rb at 3.51 Å, 6 Ir at 4.05 Å
   Ir (0.500, 0.500, 0.500): 14 Rb at 3.51–4.05 Å

---

## Rb2QIrF6, Q = Li, Na and Cs, space group Fm-3m (No. 225) (±3 kJ/mol per atom)

Rb2LiIrF6: a 8.198 Å; formation energy from the elements -2438 kJ/mol. Rb2NaIrF6: a 8.466 Å; formation energy from the elements -2428 kJ/mol. Rb2CsIrF6: a 9.412 Å; formation energy from the elements -2303 kJ/mol.

---

## Polymorphs of Ir3Rh (±3 kJ/mol)

1) Pm-3m, 55.5 Å³ per formula unit, energy above the lowest 2.7 kJ/mol; a = 3.815 Å
   Ir (0.500, 0.000, 0.500): 8 Ir at 2.70 Å, 4 Rh at 2.70 Å
   Rh (0.000, 0.000, 0.000): 12 Ir at 2.70 Å
2) I4/mmm, 55.5 Å³ per formula unit, energy above the lowest 0.0 kJ/mol; a = 3.814 Å, c = 7.634 Å
   Ir (0.000, 0.500, 0.250): 8 Ir at 2.70 Å, 4 Rh at 2.70 Å
   Ir (0.000, 0.000, 0.500): 4 Rh at 2.70 Å, 8 Ir at 2.70 Å
   Rh (0.000, 0.000, 0.000): 12 Ir at 2.70 Å

---

## Crystal structure (±5 kJ/mol per atom)

### Sm2IrRh
Space group Fm-3m (No. 225), 16 atoms in the conventional cell
Cell: a = 6.889 Å
Sm ×8; neighbours 4 Rh at 2.98 Å, 4 Ir at 2.98 Å, 18 Sm at 3.44–4.87 Å
Ir ×4; neighbours 8 Sm at 2.98 Å, 6 Rh at 3.44 Å
Rh ×4; neighbours 8 Sm at 2.98 Å, 6 Ir at 3.44 Å
Volume 81.7 Å³ per formula unit, formation energy -272 kJ/mol

---

## Polymorphs of IrRh3 (±7 meV/atom)

1) I4/mmm, 54.7 Å³ per formula unit, energy above the lowest 0 meV/atom; a = 3.794 Å, c = 7.593 Å
   Ir (0.500, 0.500, 0.500): 12 Rh at 2.68 Å
   Rh (0.000, 0.500, 0.250): 8 Rh at 2.68 Å, 4 Ir at 2.68 Å
   Rh (0.000, 0.000, 0.500): 4 Ir at 2.68 Å, 8 Rh at 2.68 Å

2) Pm-3m, 54.7 Å³ per formula unit, energy above the lowest 6 meV/atom; a = 3.796 Å
   Ir (0.000, 0.000, 0.000): 12 Rh at 2.68 Å
   Rh (0.000, 0.500, 0.500): 8 Rh at 2.68 Å, 4 Ir at 2.68 Å

---

## Ba3LRuIrO9, L = La, Pr, Nd, Sm, Gd, Tb, Dy, Ho, Er, Tm and Lu, space group P6_3mc (No. 186) (±0.03 eV/atom)

compound     a (Å)  c (Å)   L–O distance (Å)  formation energy (eV/atom)
Ba3LaRuIrO9  5.916  15.043  2.29              −2.357
Ba3PrRuIrO9  5.867  14.585  2.19              −2.387
Ba3NdRuIrO9  5.900  14.720  2.23              −2.387
Ba3SmRuIrO9  5.888  14.624  2.21              −2.400
Ba3GdRuIrO9  5.877  14.565  2.20              −2.411
Ba3TbRuIrO9  5.855  14.483  2.17              −2.427
Ba3DyRuIrO9  5.860  14.485  2.17              −2.436
Ba3HoRuIrO9  5.855  14.457  2.16              −2.440
Ba3ErRuIrO9  5.848  14.434  2.16              −2.446
Ba3TmRuIrO9  5.841  14.407  2.15              −2.449
Ba3LuRuIrO9  5.829  14.368  2.13              −2.447